# Relaxed crystal structure (computed, ±5 kJ/mol per atom)

Mo2As3P
Space group Cm (No. 8), 12 atoms in the conventional cell
Cell: a = 8.904 Å, b = 3.255 Å, c = 7.647 Å, β = 119.80 °
Mo ×2 at 0.8455 0.0000 0.7932; neighbours 1 P at 2.49 Å, 7 As at 2.56–2.73 Å, 3 Mo at 3.03–3.25 Å
Mo ×2 at 0.1624 0.0000 0.2095; neighbours 2 P at 2.48 Å, 6 As at 2.56–2.75 Å, 3 Mo at 3.03–3.25 Å
As ×2 at 0.5999 0.0000 0.8912; neighbours 5 Mo at 2.58–2.75 Å
As ×2 at 0.4062 0.0000 0.1085; neighbours 5 Mo at 2.59–2.73 Å
As ×2 at 0.6336 0.5000 0.5259; neighbours 1 P at 2.33 Å, 3 Mo at 2.56 Å
P ×2 at 0.3523 0.5000 0.4717; neighbours 1 As at 2.33 Å, 3 Mo at 2.48 Å
Volume 96.2 Å³ per formula unit, formation energy -216 kJ/mol